# Relaxed crystal structures (calculated, ±0.03 eV/atom)

### MgV6O5F19
Space group P1 (No. 1), 31 atoms in the conventional cell
Cell: a = 5.346 Å, b = 5.376 Å, c = 14.743 Å, α = 89.82 °, β = 80.16 °, γ = 88.57 °
Mg ×1 at 0.8405 0.7401 0.8326; neighbours 4 F at 1.85–1.89 Å
V ×1 at 0.0349 0.0300 0.0328; neighbours 2 O at 1.58–2.21 Å, 4 F at 1.71–1.91 Å
V ×1 at 0.1653 0.5284 0.6257; neighbours 1 O at 1.64 Å, 5 F at 1.76–2.17 Å
V ×1 at 0.2505 0.9772 0.3316; neighbours 2 O at 1.59–2.14 Å, 4 F at 1.73–2.33 Å
V ×1 at 0.5330 0.5529 0.0424; neighbours 2 O at 1.60–2.51 Å, 4 F at 1.77–1.98 Å
V ×1 at 0.6837 0.0090 0.6276; neighbours 5 F at 1.68–1.91 Å, 1 O at 1.97 Å
V ×1 at 0.7499 0.4929 0.3366; neighbours 2 O at 1.59–2.22 Å, 4 F at 1.73–2.23 Å
O ×1 at 0.0162 0.8068 0.3246; neighbours 2 V at 1.59–2.22 Å
O ×1 at 0.5056 0.6723 0.3470; neighbours 2 V at 1.59–2.14 Å
O ×1 at 0.7045 0.7852 0.0563; neighbours 2 V at 1.60–2.21 Å
O ×1 at 0.2745 0.1961 0.0044; neighbours 2 V at 1.58–2.51 Å
O ×1 at 0.9483 0.7432 0.6148; neighbours 2 V at 1.64–1.97 Å
F ×1 at 0.2063 0.7221 0.0327; neighbours 2 V at 1.87–1.98 Å
F ×1 at 0.1182 0.2797 0.3214; neighbours 2 V at 1.77–2.23 Å
F ×1 at 0.9961 0.9430 0.9103; neighbours 1 Mg at 1.89 Å, 1 V at 1.91 Å
F ×1 at 0.3168 0.4492 0.5136; neighbours 1 V at 1.76 Å
F ×1 at 0.4309 0.9547 0.2222; neighbours 1 V at 1.73 Å
F ×1 at 0.0798 0.5354 0.7609; neighbours 1 Mg at 1.85 Å, 1 V at 1.97 Å
F ×1 at 0.2471 0.9821 0.4494; neighbours 1 V at 1.74 Å
F ×1 at 0.3917 0.4302 0.1502; neighbours 1 V at 1.77 Å
F ×1 at 0.4357 0.7612 0.6391; neighbours 2 V at 1.89–1.97 Å
F ×1 at 0.4343 0.2513 0.6612; neighbours 2 V at 1.85–2.17 Å
F ×1 at 0.6144 0.1960 0.3422; neighbours 2 V at 1.76–2.33 Å
F ×1 at 0.5939 0.5588 0.9080; neighbours 1 Mg at 1.87 Å, 1 V at 1.95 Å
F ×1 at 0.7054 0.0242 0.5125; neighbours 1 V at 1.68 Å
F ×1 at 0.8570 0.5109 0.2190; neighbours 1 V at 1.73 Å
F ×1 at 0.6880 0.9557 0.7554; neighbours 1 Mg at 1.89 Å, 1 V at 1.91 Å
F ×1 at 0.8304 0.5089 0.4457; neighbours 1 V at 1.74 Å
F ×1 at 0.9883 0.0454 0.1501; neighbours 1 V at 1.71 Å
F ×1 at 0.7883 0.2769 0.0257; neighbours 2 V at 1.86–1.98 Å
F ×1 at 0.9394 0.2426 0.6302; neighbours 2 V at 1.88–1.97 Å
Volume 417.4 Å³ per formula unit, formation energy -2.788 eV/atom

### MgV4O5F7
Space group P1 (No. 1), 17 atoms in the conventional cell
Cell: a = 5.096 Å, b = 5.317 Å, c = 8.816 Å, α = 106.32 °, β = 90.09 °, γ = 118.11 °
Mg ×1 at 0.6994 0.3994 0.8992; neighbours 3 O at 1.98–2.02 Å, 3 F at 2.05–2.07 Å
V ×1 at 0.7990 0.5214 0.2587; neighbours 3 O at 1.61–1.99 Å, 3 F at 1.91–2.13 Å
V ×1 at 0.5288 0.9828 0.5008; neighbours 3 O at 1.64–2.06 Å, 3 F at 1.94–2.02 Å
V ×1 at 0.2154 0.4676 0.7366; neighbours 2 O at 1.82–2.03 Å, 4 F at 1.91–2.07 Å
V ×1 at 0.0236 0.0624 0.0001; neighbours 2 O at 1.71–1.78 Å, 4 F at 1.88–2.12 Å
O ×1 at 0.8069 0.2440 0.0600; neighbours 2 V at 1.78–1.96 Å, 1 Mg at 2.02 Å
O ×1 at 0.8067 0.2452 0.6912; neighbours 2 V at 1.82–1.89 Å, 1 Mg at 1.98 Å
O ×1 at 0.1535 0.7408 0.3262; neighbours 2 V at 1.61–2.06 Å
O ×1 at 0.2497 0.2383 0.8777; neighbours 2 V at 1.71–2.03 Å, 1 Mg at 2.02 Å
O ×1 at 0.6609 0.7568 0.4221; neighbours 2 V at 1.64–1.99 Å
F ×1 at 0.3196 0.2293 0.5628; neighbours 2 V at 1.94–2.02 Å
F ×1 at 0.3252 0.2699 0.1806; neighbours 2 V at 1.88–2.13 Å
F ×1 at 0.7691 0.7309 0.1089; neighbours 2 V at 2.00–2.12 Å, 1 Mg at 2.06 Å
F ×1 at 0.7304 0.2502 0.3764; neighbours 2 V at 1.91–1.94 Å
F ×1 at 0.1396 0.7262 0.9305; neighbours 2 V at 2.04–2.07 Å, 1 Mg at 2.05 Å
F ×1 at 0.2759 0.7580 0.6329; neighbours 2 V at 1.91–1.94 Å
F ×1 at 0.6714 0.7267 0.8280; neighbours 2 V at 2.04–2.07 Å, 1 Mg at 2.07 Å
Volume 199.6 Å³ per formula unit, formation energy -2.888 eV/atom

### MgV2O2F6
Space group P1 (No. 1), 11 atoms in the conventional cell
Cell: a = 5.118 Å, b = 5.456 Å, c = 5.482 Å, α = 68.78 °, β = 89.71 °, γ = 85.76 °
Mg ×1 at 0.2639 0.1018 0.8853; neighbours 6 F at 1.92–2.19 Å
V ×1 at 0.2120 0.6228 0.3459; neighbours 2 O at 1.62–2.17 Å, 4 F at 1.86–2.07 Å
V ×1 at 0.7338 0.4110 0.6286; neighbours 2 O at 1.63–2.07 Å, 4 F at 1.89–2.00 Å
O ×1 at 0.9452 0.5077 0.2879; neighbours 2 V at 1.62–2.07 Å
O ×1 at 0.5594 0.6920 0.5304; neighbours 2 V at 1.63–2.17 Å
F ×1 at 0.1222 0.9850 0.2390; neighbours 1 V at 1.87 Å, 1 Mg at 1.96 Å
F ×1 at 0.4275 0.2723 0.5097; neighbours 2 V at 2.00–2.03 Å, 1 Mg at 2.13 Å
F ×1 at 0.9454 0.0741 0.7172; neighbours 1 Mg at 1.92 Å, 1 V at 1.96 Å
F ×1 at 0.0770 0.5037 0.7249; neighbours 2 V at 1.99–2.07 Å, 1 Mg at 2.19 Å
F ×1 at 0.5759 0.2483 0.9544; neighbours 1 V at 1.89 Å, 1 Mg at 1.94 Å
F ×1 at 0.3877 0.7271 0.0312; neighbours 1 V at 1.86 Å, 1 Mg at 1.96 Å
Volume 142.3 Å³ per formula unit, formation energy -2.971 eV/atom

### MgV4O7F5
Space group P1 (No. 1), 17 atoms in the conventional cell
Cell: a = 5.088 Å, b = 5.304 Å, c = 8.846 Å, α = 106.64 °, β = 90.25 °, γ = 118.13 °
Mg ×1 at 0.8160 0.6234 0.6119; neighbours 4 O at 1.98–2.36 Å, 2 F at 1.99–2.08 Å
V ×1 at 0.7542 0.4815 0.2665; neighbours 4 O at 1.63–2.23 Å, 2 F at 1.93 Å
V ×1 at 0.5047 0.9617 0.5120; neighbours 4 O at 1.69–2.19 Å, 2 F at 2.00–2.14 Å
V ×1 at 0.2233 0.4657 0.7618; neighbours 3 O at 1.62–2.25 Å, 3 F at 1.93–2.08 Å
V ×1 at 0.9662 0.0098 0.0238; neighbours 3 O at 1.62–2.19 Å, 3 F at 1.89–2.04 Å
O ×1 at 0.7997 0.7844 0.1255; neighbours 2 V at 1.62–2.23 Å
O ×1 at 0.7123 0.2493 0.3635; neighbours 2 V at 1.63–2.19 Å, 1 Mg at 2.36 Å
O ×1 at 0.8379 0.2517 0.0710; neighbours 2 V at 1.65–1.99 Å
O ×1 at 0.8280 0.2839 0.6637; neighbours 2 V at 1.84 Å, 1 Mg at 2.01 Å
O ×1 at 0.2649 0.7708 0.6206; neighbours 2 V at 1.69–2.25 Å, 1 Mg at 2.03 Å
O ×1 at 0.2140 0.2531 0.8639; neighbours 2 V at 1.62–2.19 Å
O ×1 at 0.7127 0.7588 0.4452; neighbours 2 V at 1.83–1.92 Å, 1 Mg at 1.98 Å
F ×1 at 0.3627 0.2938 0.5721; neighbours 2 V at 1.97–2.14 Å, 1 Mg at 2.08 Å
F ×1 at 0.3327 0.2751 0.1679; neighbours 2 V at 1.89–1.94 Å
F ×1 at 0.1871 0.7402 0.3166; neighbours 2 V at 1.93–2.00 Å
F ×1 at 0.1724 0.7718 0.9188; neighbours 2 V at 1.93–2.04 Å
F ×1 at 0.6861 0.7627 0.8166; neighbours 2 V at 1.99–2.08 Å, 1 Mg at 1.99 Å
Volume 199.0 Å³ per formula unit, formation energy -2.695 eV/atom